# Crystal structures (calculated, machine-learned potential, ±0.05 eV per atom)

Sr2Cu3Pb2GdO8
Space group P2/m (No. 10), 16 atoms in the conventional cell
Cell: a = 3.831 Å, b = 3.800 Å, c = 15.664 Å, β = 90.77 °
Sr ×2 at 0.4859 0.0000 0.2789; neighbours 9 O at 2.57–2.77 Å
Gd ×1 at 0.5000 0.0000 0.5000; neighbours 8 O at 2.41 Å
Cu ×1 at 0.5000 0.0000 0.0000; neighbours 2 O at 1.86 Å
Cu ×2 at 0.9939 0.5000 0.3938; neighbours 5 O at 1.91–2.28 Å
Pb ×2 at 0.9935 0.5000 0.8877; neighbours 5 O at 2.13–3.00 Å
O ×2 at 0.9949 0.0000 0.4066; neighbours 2 Cu at 1.91 Å, 2 Gd at 2.41 Å, 2 Sr at 2.76 Å
O ×2 at 0.5054 0.5000 0.5942; neighbours 2 Cu at 1.92 Å, 2 Gd at 2.41 Å, 2 Sr at 2.75 Å
O ×2 at 0.6000 0.0000 0.8838; neighbours 1 Cu at 1.86 Å, 4 Pb at 2.43–3.00 Å, 1 Sr at 2.57 Å
O ×2 at 0.9845 0.5000 0.2483; neighbours 1 Pb at 2.13 Å, 1 Cu at 2.28 Å, 4 Sr at 2.74 Å
Volume 228.0 Å³ per formula unit, formation energy -31.08 eV per formula unit

---

Sr2Cu2GdRuO8
Space group P4/mmm (No. 123), 14 atoms in the conventional cell
Cell: a = 3.848 Å, c = 11.389 Å
Sr ×2 at 0.0000 0.0000 0.8136; neighbours 12 O at 2.73–2.87 Å
Gd ×1 at 0.0000 0.0000 0.5000; neighbours 8 O at 2.41 Å
Cu ×2 at 0.5000 0.5000 0.6430; neighbours 5 O at 1.93–2.15 Å
Ru ×1 at 0.5000 0.5000 0.0000; neighbours 6 O at 1.91 Å
O ×2 at 0.0000 0.5000 0.0000; neighbours 2 Ru at 1.92 Å, 4 Sr at 2.87 Å
O ×2 at 0.5000 0.5000 0.8319; neighbours 1 Ru at 1.91 Å, 1 Cu at 2.15 Å, 4 Sr at 2.73 Å
O ×4 at 0.0000 0.5000 0.6276; neighbours 2 Cu at 1.93 Å, 2 Gd at 2.41 Å, 2 Sr at 2.86 Å
Volume 168.6 Å³ per formula unit, formation energy -29.61 eV per formula unit
Same arrangement of atoms: Ba2Cu2NdNbO8

---

Sr2Cu2GdRuO8
Space group P4/mbm (No. 127), 28 atoms in the conventional cell
Cell: a = 5.401 Å, c = 11.504 Å
Sr ×4 at 0.0000 0.5000 0.8104; neighbours 12 O at 2.60–3.25 Å
Gd ×2 at 0.0000 0.5000 0.5000; neighbours 8 O at 2.40 Å
Cu ×4 at 0.0000 0.0000 0.6435; neighbours 5 O at 1.92–2.18 Å
Ru ×2 at 0.0000 0.0000 0.0000; neighbours 6 O at 1.92–1.97 Å
O ×4 at 0.0000 0.0000 0.8333; neighbours 1 Ru at 1.92 Å, 1 Cu at 2.18 Å, 4 Sr at 2.71 Å
O ×4 at 0.3151 0.8151 0.0000; neighbours 2 Ru at 1.97 Å, 4 Sr at 2.60–3.25 Å
O ×8 at 0.2493 0.7493 0.3733; neighbours 2 Cu at 1.92 Å, 2 Gd at 2.40 Å, 2 Sr at 2.84 Å
Volume 167.8 Å³ per formula unit, formation energy -29.93 eV per formula unit

---

CuGd2Te2S2O14
Space group P-1 (No. 2), 21 atoms in the conventional cell
Cell: a = 5.168 Å, b = 7.858 Å, c = 8.132 Å, α = 62.24 °, β = 74.03 °, γ = 85.17 °
Gd ×2 at 0.9329 0.7502 0.9811; neighbours 8 O at 2.30–2.52 Å
Cu ×1 at 0.0000 0.0000 0.5000; neighbours 6 O at 1.94–2.29 Å
Te ×2 at 0.4927 0.7300 0.6516; neighbours 3 O at 1.88–1.91 Å
S ×2 at 0.2558 0.7453 0.2550; neighbours 4 O at 1.45–1.50 Å
O ×2 at 0.1512 0.5829 0.2440; neighbours 1 S at 1.48 Å, 1 Gd at 2.46 Å
O ×2 at 0.1357 0.7450 0.4390; neighbours 1 S at 1.45 Å, 1 Cu at 2.29 Å
O ×2 at 0.5497 0.7400 0.2208; neighbours 1 S at 1.47 Å, 1 Gd at 2.34 Å
O ×2 at 0.1793 0.9191 0.0956; neighbours 1 S at 1.50 Å, 2 Gd at 2.43–2.52 Å
O ×2 at 0.2589 0.5601 0.8869; neighbours 1 Te at 1.88 Å, 2 Gd at 2.34–2.36 Å
O ×2 at 0.7295 0.8127 0.7414; neighbours 1 Te at 1.88 Å, 1 Cu at 2.03 Å, 1 Gd at 2.30 Å
O ×2 at 0.2547 0.9282 0.6556; neighbours 1 Te at 1.91 Å, 1 Cu at 1.94 Å, 1 Gd at 2.50 Å
Volume 280.6 Å³ per formula unit, formation energy -43.45 eV per formula unit

---

Sr2Cu2GdTaO8
Space group P4/mmm (No. 123), 14 atoms in the conventional cell
Cell: a = 3.891 Å, c = 11.522 Å
Sr ×2 at 0.0000 0.0000 0.2006; neighbours 12 O at 2.77–3.02 Å
Gd ×1 at 0.0000 0.0000 0.5000; neighbours 8 O at 2.43 Å
Ta ×1 at 0.5000 0.5000 0.0000; neighbours 6 O at 1.95 Å
Cu ×2 at 0.5000 0.5000 0.3592; neighbours 5 O at 1.95–2.18 Å
O ×2 at 0.5000 0.5000 0.1696; neighbours 1 Ta at 1.95 Å, 1 Cu at 2.18 Å, 4 Sr at 2.77 Å
O ×2 at 0.5000 0.0000 0.0000; neighbours 2 Ta at 1.95 Å, 4 Sr at 3.02 Å
O ×4 at 0.5000 0.0000 0.3737; neighbours 2 Cu at 1.95 Å, 2 Gd at 2.43 Å, 2 Sr at 2.79 Å
Volume 174.4 Å³ per formula unit, formation energy -37.70 eV per formula unit
Same arrangement of atoms: Sr2Cu2NdTaO8, Sr2Cu2EuTaO8, Ba2Cu2NdNbO8

---

Cu9Gd2Ti12O36
Space group P-3 (No. 147), 59 atoms in the conventional cell
Cell: a = 10.395 Å, c = 6.382 Å
Gd ×2 at 0.3333 0.6667 0.8292; neighbours 12 O at 2.54–2.56 Å
Ti ×3 at 0.0000 0.5000 0.0000; neighbours 6 O at 1.94 Å
Ti ×6 at 0.3186 0.1611 0.3377; neighbours 6 O at 1.87–2.06 Å
Ti ×1 at 0.0000 0.0000 0.0000; neighbours 6 O at 1.96 Å
Ti ×2 at 0.3333 0.6667 0.3405; neighbours 6 O at 1.92–1.98 Å
Cu ×6 at 0.3370 0.1686 0.8399; neighbours 4 O at 1.95 Å
Cu ×3 at 0.0000 0.5000 0.5000; neighbours 4 O at 1.97 Å
O ×6 at 0.2702 0.2262 0.5885; neighbours 2 Ti at 1.90 Å, 1 Cu at 1.96 Å
O ×6 at 0.5897 0.8833 0.9106; neighbours 2 Ti at 1.95–2.02 Å, 1 Cu at 1.95 Å, 1 Gd at 2.54 Å
O ×6 at 0.9256 0.5519 0.2486; neighbours 2 Ti at 1.96–2.01 Å, 1 Cu at 1.97 Å, 1 Gd at 2.56 Å
O ×6 at 0.8068 0.3150 0.4855; neighbours 2 Ti at 1.92–2.06 Å, 1 Cu at 1.97 Å, 1 Gd at 2.54 Å
O ×6 at 0.1475 0.9823 0.8315; neighbours 2 Ti at 1.87–1.96 Å, 1 Cu at 1.95 Å
O ×6 at 0.4723 0.6480 0.1471; neighbours 2 Ti at 1.94–1.98 Å, 1 Cu at 1.95 Å, 1 Gd at 2.55 Å
Volume 597.2 Å³ per formula unit, formation energy -153.93 eV per formula unit
Same arrangement of atoms: Cu9Dy2Ti12O36, Cu9Tm2Ti12O36, Cu9Y2Ti12O36, Cu9Ho2Ti12O36

---

CuGdW2O8
Space group P-1 (No. 2), 24 atoms in the conventional cell
Cell: a = 7.057 Å, b = 7.251 Å, c = 7.328 Å, α = 114.31 °, β = 116.19 °, γ = 90.64 °
Gd ×2 at 0.8237 0.7187 0.5546; neighbours 8 O at 2.30–2.59 Å
Cu ×2 at 0.2719 0.6978 0.0696; neighbours 4 O at 1.97–2.44 Å
W ×2 at 0.3493 0.8890 0.7045; neighbours 6 O at 1.75–2.27 Å
W ×2 at 0.7416 0.7025 0.9788; neighbours 6 O at 1.77–2.13 Å
O ×2 at 0.6139 0.8205 0.7367; neighbours 2 W at 1.88–2.13 Å, 1 Gd at 2.34 Å
O ×2 at 0.4854 0.8283 0.0134; neighbours 3 W at 2.04–2.27 Å, 1 Cu at 2.04 Å
O ×2 at 0.1364 0.9834 0.8013; neighbours 2 W at 1.95–2.06 Å, 1 Gd at 2.31 Å
O ×2 at 0.2853 0.9819 0.5029; neighbours 1 W at 1.75 Å, 1 Gd at 2.45 Å
O ×2 at 0.1781 0.6317 0.5532; neighbours 1 W at 1.80 Å, 2 Gd at 2.33–2.59 Å
O ×2 at 0.8255 0.6625 0.2231; neighbours 1 W at 1.77 Å, 1 Gd at 2.30 Å, 1 Cu at 2.44 Å
O ×2 at 0.9615 0.6933 0.9145; neighbours 1 W at 1.80 Å, 1 Cu at 1.97 Å, 1 Gd at 2.46 Å
O ×2 at 0.4528 0.5437 0.2482; neighbours 1 W at 1.82 Å, 1 Cu at 2.09 Å, 1 Gd at 2.43 Å
Volume 149.0 Å³ per formula unit, formation energy -29.06 eV per formula unit

---

Gd2OsCu
Space group Fm-3m (No. 225), 16 atoms in the conventional cell
Cell: a = 6.886 Å
Gd ×8 at 0.2500 0.2500 0.7500; neighbours 4 Os at 2.98 Å, 4 Cu at 2.98 Å, 18 Gd at 3.44–4.87 Å
Cu ×4 at 0.0000 0.0000 0.0000; neighbours 8 Gd at 2.98 Å, 6 Os at 3.44 Å
Os ×4 at 0.5000 0.0000 0.0000; neighbours 8 Gd at 2.98 Å, 6 Cu at 3.44 Å
Volume 81.6 Å³ per formula unit, formation energy -0.62 eV per formula unit
Same arrangement of atoms: Ho2RuNi